Relaxed crystal structures (calculated, from a machine-learned potential, ±0.9 kcal/mol per atom)

### TmCu3Te3
Space group R-3 (No. 148), 42 atoms in the conventional cell
Cell: a = 7.356 Å, c = 20.736 Å
Tm ×6 at 0.3333 0.6667 0.0025; neighbours 6 Te at 3.00 Å, 6 Cu at 3.46–3.63 Å, 3 Tm at 4.25 Å
Cu ×18 at 0.6364 0.9881 0.1271; neighbours 4 Te at 2.59–2.71 Å, 3 Cu at 2.83–3.22 Å, 2 Tm at 3.46–3.63 Å
Te ×18 at 0.3471 0.3285 0.2534; neighbours 4 Cu at 2.59–2.71 Å, 2 Tm at 3.00 Å
Volume 161.9 Å³ per formula unit, formation energy -109 kcal/mol
Same arrangement of atoms: ErCu3Te3, YCu3Te3, HoCu3Te3, TbCu3Te3

### TmCu3Te3
Space group Pnnm (No. 58), 28 atoms in the conventional cell
Cell: a = 6.846 Å, b = 7.581 Å, c = 12.658 Å
Tm ×4 at 0.0000 0.5000 0.3352; neighbours 6 Cu at 2.93–3.46 Å, 6 Te at 3.00–3.05 Å, 1 Tm at 4.17 Å
Cu ×8 at 0.1246 0.8694 0.3278; neighbours 4 Te at 2.57–2.70 Å, 1 Cu at 2.61 Å, 2 Tm at 2.93–3.44 Å
Cu ×4 at 0.3767 0.3686 0.5000; neighbours 1 Cu at 2.61 Å, 4 Te at 2.61–2.64 Å, 2 Tm at 3.46 Å
Te ×8 at 0.7354 0.8159 0.3367; neighbours 4 Cu at 2.57–2.70 Å, 2 Tm at 3.00–3.05 Å
Te ×4 at 0.7432 0.8068 0.0000; neighbours 4 Cu at 2.62–2.68 Å, 2 Tm at 3.04 Å
Volume 164.2 Å³ per formula unit, formation energy -113 kcal/mol

### U4CuTe12
Space group Cm (No. 8), 34 atoms in the conventional cell
Cell: a = 12.014 Å, b = 8.393 Å, c = 11.115 Å, β = 113.61 °
U ×2 at 0.3119 0.5000 0.1660; neighbours 8 Te at 3.10–3.20 Å, 1 Cu at 3.33 Å, 2 U at 4.20 Å
U ×2 at 0.8136 0.5000 0.1629; neighbours 8 Te at 3.09–3.21 Å, 2 U at 4.20 Å
U ×4 at 0.9398 0.7471 0.8354; neighbours 8 Te at 3.08–3.20 Å, 2 U at 4.15–4.24 Å
Cu ×2 at 0.3098 0.5000 0.4649; neighbours 4 Te at 2.55–2.61 Å, 1 U at 3.33 Å
Te ×2 at 0.5095 0.5000 0.6728; neighbours 1 Cu at 2.58 Å, 2 Te at 2.99–3.09 Å, 2 U at 3.11 Å
Te ×2 at 0.9975 0.5000 0.6607; neighbours 2 Te at 2.93–3.01 Å, 2 U at 3.10 Å
Te ×4 at 0.7440 0.7434 0.3323; neighbours 1 Cu at 2.55 Å, 2 Te at 2.99–3.02 Å, 2 U at 3.11–3.15 Å
Te ×2 at 0.7527 0.5000 0.6579; neighbours 2 Te at 2.93–2.99 Å, 2 U at 3.11 Å
Te ×2 at 0.2504 0.5000 0.6669; neighbours 1 Cu at 2.61 Å, 2 Te at 3.01–3.09 Å, 2 U at 3.13 Å
Te ×4 at 0.9975 0.2504 0.3387; neighbours 2 Te at 2.99–3.02 Å, 2 U at 3.10 Å
Te ×2 at 0.5225 0.5000 0.0581; neighbours 4 U at 3.11–3.21 Å
Te ×2 at 0.0232 0.5000 0.0596; neighbours 4 U at 3.08–3.19 Å
Te ×4 at 0.2294 0.2511 0.9415; neighbours 4 U at 3.09–3.20 Å
Volume 513.5 Å³ per formula unit, formation energy -311 kcal/mol